## Crystal structures of ErBi3 (computed, machine-learned potential, ±7 meV/atom)

a) P6_3/mmc, 115.5 Å³ per formula unit, relative energy 0 meV/atom; a = 6.731 Å, c = 5.889 Å
   Er (0.667, 0.333, 0.250): 12 Bi at 3.37–3.48 Å
   Bi (0.348, 0.174, 0.750): 8 Bi at 3.22–3.57 Å, 4 Er at 3.37–3.48 Å

b) Pm-3m, 115.0 Å³ per formula unit, relative energy 14 meV/atom; a = 4.862 Å
   Er (0.000, 0.000, 0.000): 12 Bi at 3.44 Å
   Bi (0.500, 0.000, 0.500): 8 Bi at 3.44 Å, 4 Er at 3.44 Å

## Crystal structures of Li3ErBr6 (±1.5 kcal/mol)

A) C2, 252.4 Å³ per formula unit, relative energy 0.0 kcal/mol; a = 6.784 Å, b = 11.736 Å, c = 6.739 Å, β = 109.8 °
   Li (0.500, 0.172, 0.000): 6 Br at 2.69–2.81 Å
   Li (0.500, 0.833, 0.000): 6 Br at 2.69–2.83 Å
   Li (0.500, 0.338, 0.500): 6 Br at 2.70–2.78 Å
   Er (0.500, 0.502, 0.000): 6 Br at 2.76 Å
   Br (0.748, 0.172, 0.761): 3 Li at 2.69–2.78 Å, 1 Er at 2.76 Å
   Br (0.759, 0.833, 0.748): 3 Li at 2.69–2.83 Å, 1 Er at 2.76 Å
   Br (0.254, 0.995, 0.756): 3 Li at 2.69–2.81 Å, 1 Er at 2.76 Å
B) C2/c, 251.4 Å³ per formula unit, relative energy 0.3 kcal/mol; a = 6.772 Å, b = 11.716 Å, c = 12.870 Å, β = 100.0 °
   Li (0.258, 0.919, 0.500): 6 Br at 2.68–2.83 Å
   Li (0.500, 0.085, 0.750): 6 Br at 2.72–2.76 Å
   Er (0.750, 0.750, 0.500): 6 Br at 2.76 Å
   Br (0.627, 0.244, 0.622): 3 Li at 2.68–2.82 Å, 1 Er at 2.76 Å
   Br (0.132, 0.079, 0.623): 3 Li at 2.68–2.83 Å, 1 Er at 2.76 Å
   Br (0.622, 0.918, 0.623): 3 Li at 2.69–2.76 Å, 1 Er at 2.76 Å

## Median bond lengths in relaxed crystals

bond: Er–Br
neighbours: 6
average length, median (Å): 2.76
average length, middle 80% (Å): 2.76–2.79
crystals: 6
example: Li3ErBr6

## Crystal structures of ErCO4 (±0.9 kcal/mol)

A) P-6, 64.4 Å³ per formula unit, energy above the lowest 0.0 kcal/mol
   Er: 10 O at 2.32–3.06 Å
   C: 3 O at 1.27–1.29 Å
   O: 0 to 1 C at 1.27–1.29 Å, 2 to 3 Er at 2.32–3.06 Å
B) P2_12_12_1, 71.5 Å³ per formula unit, energy above the lowest 8.8 kcal/mol
   Er: 9 O at 2.21–2.77 Å
   C: 3 O at 1.27–1.29 Å
   O: 2 to 3 Er at 2.21–2.77 Å, 0 to 1 C at 1.27–1.29 Å

## Crystal structures of Er5Si3C (±7 meV/atom)

a) Cm, 188.8 Å³ per formula unit, relative energy 20 meV/atom; a = 24.749 Å, b = 14.390 Å, c = 19.089 Å, β = 90.1 °
   Er: 0 to 3 C at 2.22–2.87 Å, 4 to 6 Si at 2.82–3.74 Å, 9 to 11 Er at 3.16–4.72 Å
   Si: 0 to 1 Si at 2.61 Å, 8 to 9 Er at 2.82–3.74 Å, 0 to 1 C at 1.81–1.93 Å
   C: 0 to 2 Si at 1.81–1.93 Å, 4 to 6 Er at 2.22–2.87 Å, 0 to 1 C at 1.30 Å
b) P6_3/mcm, 187.2 Å³ per formula unit, relative energy 0 meV/atom; a = 8.293 Å, c = 6.284 Å
   Er: 5 to 6 Si at 2.95–3.50 Å, 8 to 10 Er at 3.14–3.67 Å, 0 to 2 C at 2.43 Å
   Si: 9 Er at 2.95–3.50 Å
   C: 6 Er at 2.43 Å

## Crystal structures of Er2Fe17C3

a) R-3m, 267.5 Å³ per formula unit, energy above the lowest 0 meV/atom; a = 8.610 Å, c = 12.499 Å
   Er (0.333, 0.667, 0.325): 3 C at 2.49 Å, 19 Fe at 3.07–3.32 Å, 1 Er at 3.96 Å
   Fe (0.833, 0.167, 0.167): 10 Fe at 2.44–2.64 Å, 2 Er at 3.31 Å
   Fe (0.950, 0.617, 0.333): 1 C at 1.86 Å, 10 Fe at 2.44–2.72 Å, 2 Er at 3.11 Å
   Fe (0.673, 0.836, 0.180): 1 C at 1.92 Å, 9 Fe at 2.47–2.68 Å, 3 Er at 3.12–3.32 Å
   Fe (0.333, 0.667, 0.571): 13 Fe at 2.40–2.72 Å, 1 Er at 3.07 Å
   C (0.500, 0.500, 0.000): 4 Fe at 1.86–1.92 Å, 2 Er at 2.49 Å

b) P6_3/mmc, 267.7 Å³ per formula unit, energy above the lowest 1 meV/atom; a = 8.611 Å, c = 8.337 Å
   Er (0.333, 0.667, 0.750): 3 C at 2.51 Å, 20 Fe at 2.98–3.24 Å
   Er (0.000, 0.000, 0.750): 3 C at 2.46 Å, 18 Fe at 3.08–3.37 Å, 2 Er at 4.17 Å
   Fe (0.381, 0.052, 0.750): 1 C at 1.86 Å, 10 Fe at 2.38–2.72 Å, 2 Er at 3.08–3.13 Å
   Fe (0.333, 0.667, 0.107): 13 Fe at 2.38–2.72 Å, 1 Er at 2.98 Å
   Fe (0.168, 0.337, 0.520): 1 C at 1.92 Å, 9 Fe at 2.48–2.68 Å, 3 Er at 3.12–3.37 Å
   Fe (0.500, 0.000, 0.500): 10 Fe at 2.46–2.64 Å, 2 Er at 3.24 Å
   C (0.165, 0.330, 0.750): 4 Fe at 1.86–1.92 Å, 2 Er at 2.46–2.51 Å

## Isostructural Er4GCd, G = Ni, Pd and Pt, F-43m (No. 216) (±1.2 kcal/mol per atom)

| compound | a (Å) | volume per formula unit (Å³) | G–Er distance (Å) | formation energy from the elements (kcal/mol) |
| --- | --- | --- | --- | --- |
| Er4NiCd | 13.274 | 146.2 | 2.75 | -43 |
| Er4PdCd | 13.440 | 151.7 | 2.82 | -65 |
| Er4PtCd | 13.447 | 152.0 | 2.80 | -85 |

## Relaxed crystal structures (±5 kJ/mol per atom)

### ErCdIn
Space group P-3m1 (No. 164), 6 atoms in the conventional cell
Cell: a = 4.765 Å, c = 7.284 Å
Er ×2 at 0.0000 0.0000 0.7619; neighbours 6 In at 3.15–3.58 Å, 6 Cd at 3.15–3.36 Å, 2 Er at 3.47–3.82 Å
Cd ×2 at 0.3333 0.6667 0.9729; neighbours 3 Cd at 2.78 Å, 1 In at 3.07 Å, 6 Er at 3.15–3.36 Å
In ×2 at 0.6667 0.3333 0.4484; neighbours 3 In at 2.85 Å, 1 Cd at 3.07 Å, 6 Er at 3.15–3.58 Å
Volume 71.6 Å³ per formula unit, formation energy -137 kJ/mol

### Er4PtCd
Space group F-43m (No. 216), 96 atoms in the conventional cell
Cell: a = 13.447 Å
Er ×16 at 0.6032 0.1032 0.3968; neighbours 3 Pt at 2.82 Å, 3 Cd at 3.31 Å, 9 Er at 3.45–3.92 Å
Er ×24 at 0.7500 0.2500 0.5604; neighbours 2 Pt at 2.80 Å, 2 Cd at 3.45 Å, 10 Er at 3.55–3.61 Å
Er ×24 at 0.5000 0.5000 0.6859; neighbours 2 Cd at 3.22 Å, 10 Er at 3.45–3.56 Å, 2 Pt at 3.45 Å
Cd ×16 at 0.8313 0.3313 0.1687; neighbours 3 Cd at 3.09 Å, 9 Er at 3.22–3.45 Å
Pt ×16 at 0.8935 0.8935 0.1065; neighbours 9 Er at 2.80–3.45 Å
Volume 152.0 Å³ per formula unit, formation energy -355 kJ/mol

## Relaxed crystal structures (±0.05 eV/atom)

MgEr2Cd
Space group Fm-3m (No. 225), 16 atoms in the conventional cell
Cell: a = 7.393 Å
Er ×8 at 0.7500 0.2500 0.2500; neighbours 4 Mg at 3.20 Å, 4 Cd at 3.20 Å, 6 Er at 3.70 Å
Mg ×4 at 0.0000 0.5000 0.0000; neighbours 8 Er at 3.20 Å
Cd ×4 at 0.5000 0.5000 0.0000; neighbours 8 Er at 3.20 Å
Volume 101.0 Å³ per formula unit, formation energy -0.219 eV/atom

TlIn3Se4
Space group I422 (No. 97), 16 atoms in the conventional cell
Cell: a = 7.974 Å, c = 6.778 Å
Tl ×2 at 0.0000 0.0000 0.0000; neighbours 8 Se at 3.40 Å
In ×4 at 0.5000 0.0000 0.5000; neighbours 4 Se at 2.60 Å
In ×2 at 0.0000 0.0000 0.5000; neighbours 8 Se at 3.40 Å
Se ×8 at 0.1752 0.6752 0.2500; neighbours 4 In at 2.60–3.40 Å, 2 Tl at 3.40 Å
Volume 215.5 Å³ per formula unit, formation energy -0.581 eV/atom

## Crystal structures of CeErS3 (±7 meV/atom)

a) Pnma, 114.1 Å³ per formula unit, relative energy 0 meV/atom
   Ce: 8 S at 2.83–3.61 Å
   Er: 6 to 7 S at 2.60–2.81 Å
   S: 1 to 3 Er at 2.60–2.81 Å, 2 to 4 Ce at 2.83–3.61 Å
b) P2_1/m, 113.5 Å³ per formula unit, relative energy 2 meV/atom
   Ce: 8 S at 2.82–3.47 Å
   Er: 6 to 7 S at 2.59–2.90 Å
   S: 1 to 4 Er at 2.59–2.90 Å, 1 to 4 Ce at 2.82–3.47 Å